Crystal structure (calculated, machine-learned potential, ±0.7 kcal/mol per atom)

### Cu3ScS3
Space group R-3 (No. 148), 42 atoms in the conventional cell
Cell: a = 6.548 Å, c = 18.346 Å
Sc ×6 at 0.3333 0.6667 0.3328; neighbours 6 S at 2.59 Å
Cu ×18 at 0.6660 0.9997 0.2090; neighbours 4 S at 2.31–2.41 Å
S ×18 at 0.9983 0.6596 0.0779; neighbours 4 Cu at 2.31–2.41 Å, 2 Sc at 2.59 Å
Volume 113.6 Å³ per formula unit, formation energy −160 kcal/mol

* * *

Crystal structures (±3 kJ/mol per atom)

### Cu2SeS3
Space group Cc (No. 9), 24 atoms in the conventional cell
Cell: a = 6.247 Å, b = 10.618 Å, c = 7.219 Å, β = 112.07 °
Cu ×4 at 0.4582 0.9505 0.9663
Cu ×4 at 0.5066 0.7204 0.5040
Se ×4 at 0.4741 0.3643 0.4824
S ×4 at 0.8543 0.0391 0.5724
S ×4 at 0.4022 0.7817 0.1708
S ×4 at 0.3573 0.1111 0.1330
Volume 110.9 Å³ per formula unit, formation energy -74 kJ/mol

### ZnCu2SnSe3S
Space group Cm (No. 8), 16 atoms in the conventional cell
Cell: a = 7.874 Å, b = 7.927 Å, c = 6.864 Å, β = 124.88 °
Zn ×2 at 0.0110 0.0000 0.0103
Cu ×4 at 0.4943 0.2363 0.4902
Sn ×2 at 0.4976 0.0000 0.0030
Se ×2 at 0.8909 0.0000 0.2724
Se ×4 at 0.3683 0.7421 0.7375
S ×2 at 0.3755 0.0000 0.2589
Volume 175.7 Å³ per formula unit, formation energy -431 kJ/mol

### ZnCu2SnSeS3
Space group P1 (No. 1), 8 atoms in the conventional cell
Cell: a = 5.477 Å, b = 5.479 Å, c = 6.687 Å, α = 113.96 °, β = 114.14 °, γ = 90.20 °
Zn ×1 at 0.7635 0.2595 0.5054
Cu ×1 at 0.9833 0.0047 0.9850
Cu ×1 at 0.2458 0.7412 0.5128
Sn ×1 at 0.5055 0.4956 0.9989
Se ×1 at 0.3638 0.8870 0.2590
S ×1 at 0.8892 0.3702 0.2532
S ×1 at 0.6283 0.6277 0.7431
S ×1 at 0.1207 0.1141 0.7427
Volume 163.8 Å³ per formula unit, formation energy -467 kJ/mol

### Zn3Cu6Sn3Se4S8
Space group Cm (No. 8), 48 atoms in the conventional cell
Cell: a = 7.788 Å, b = 7.709 Å, c = 16.999 Å, β = 103.17 °
Zn ×2 at 0.4959 0.5000 0.0012
Zn ×2 at 0.1708 0.5000 0.3421
Zn ×2 at 0.3288 0.0000 0.6709
Cu ×4 at 0.8309 0.7506 0.1585
Cu ×4 at 0.4987 0.7362 0.4987
Cu ×4 at 0.1649 0.7343 0.8290
Sn ×2 at 0.5012 0.0000 0.9988
Sn ×2 at 0.1707 0.0000 0.3367
Sn ×2 at 0.3376 0.5000 0.6685
Se ×2 at 0.3649 0.5000 0.2470
Se ×2 at 0.5317 0.0000 0.5794
Se ×2 at 0.1964 0.0000 0.9087
Se ×2 at 0.8845 0.5000 0.2460
S ×2 at 0.0472 0.0000 0.5835
S ×2 at 0.7130 0.0000 0.9147
S ×4 at 0.0446 0.7535 0.0854
S ×4 at 0.2117 0.2520 0.4247
S ×4 at 0.3777 0.7534 0.7551
Volume 496.9 Å³ per formula unit, formation energy -1373 kJ/mol